Relaxed crystal structures (computed, from a machine-learned potential, ±0.05 eV/atom)

### Mg2Dy3MoS8
Space group R-3m (No. 166), 42 atoms in the conventional cell
Cell: a = 7.772 Å, c = 18.525 Å
Dy ×9 at 0.6667 0.8333 0.3333; neighbours 6 S at 2.68–2.72 Å
Mg ×6 at 0.0000 0.0000 0.1248; neighbours 4 S at 2.40–2.48 Å
Mo ×3 at 0.3333 0.6667 0.1667; neighbours 6 S at 2.56 Å
S ×18 at 0.6451 0.8225 0.0878; neighbours 1 Mg at 2.48 Å, 1 Mo at 2.56 Å, 2 Dy at 2.72 Å
S ×6 at 0.3333 0.6667 0.4122; neighbours 1 Mg at 2.40 Å, 3 Dy at 2.68 Å
Volume 323.0 Å³ per formula unit, formation energy -1.810 eV/atom

### Mg2NdDy
Space group Fm-3m (No. 225), 16 atoms in the conventional cell
Cell: a = 7.613 Å
Nd ×4 at 0.5000 0.5000 0.0000; neighbours 8 Mg at 3.30 Å, 6 Dy at 3.81 Å
Dy ×4 at 0.0000 0.5000 0.0000; neighbours 8 Mg at 3.30 Å, 6 Nd at 3.81 Å
Mg ×8 at 0.2500 0.2500 0.7500; neighbours 4 Dy at 3.30 Å, 4 Nd at 3.30 Å
Volume 110.3 Å³ per formula unit, formation energy -0.112 eV/atom